## Crystal structures (calculated, machine-learned potential, ±0.03 eV per atom)

InI3O12
Space group P-1 (No. 2), 32 atoms in the conventional cell
Cell: a = 6.931 Å, b = 7.081 Å, c = 10.109 Å, α = 85.62 °, β = 73.24 °, γ = 82.93 °
In ×1 at 0.5000 0.0000 0.0000; neighbours 6 O at 2.13–2.16 Å
In ×1 at 0.5000 0.0000 0.5000; neighbours 8 O at 2.09–2.88 Å
I ×2 at 0.1491 0.8919 0.3290; neighbours 3 O at 1.78–1.84 Å
I ×2 at 0.0046 0.2591 0.0102; neighbours 4 O at 1.79–2.45 Å
I ×2 at 0.3417 0.4172 0.1922; neighbours 3 O at 1.78–1.96 Å
O ×2 at 0.3991 0.8832 0.2057; neighbours 1 I at 1.82 Å, 1 In at 2.13 Å
O ×2 at 0.2115 0.9970 0.4709; neighbours 1 I at 1.84 Å, 1 In at 2.11 Å
O ×2 at 0.1691 0.6485 0.3885; neighbours 1 I at 1.78 Å
O ×2 at 0.1941 0.0482 0.9858; neighbours 1 I at 1.84 Å, 1 In at 2.15 Å
O ×2 at 0.9613 0.2750 0.8435; neighbours 1 I at 1.79 Å
O ×2 at 0.1945 0.4292 0.9749; neighbours 2 I at 1.83–2.45 Å
O ×2 at 0.4695 0.3520 0.3413; neighbours 1 O at 1.45 Å, 1 I at 1.96 Å, 1 In at 2.88 Å
O ×2 at 0.5328 0.2738 0.0662; neighbours 1 I at 1.82 Å, 1 In at 2.16 Å
O ×2 at 0.1430 0.2657 0.2448; neighbours 1 I at 1.78 Å
O ×2 at 0.5965 0.1716 0.3215; neighbours 1 O at 1.45 Å, 1 In at 2.09 Å
O ×2 at 0.6578 0.7120 0.3630; neighbours 1 O at 1.21 Å, 1 In at 2.51 Å
O ×2 at 0.2468 0.4326 0.6098; neighbours 1 O at 1.21 Å
Volume 235.5 Å³ per formula unit, formation energy -6.13 eV per formula unit

LiYb2Cl5
Space group C2/c (No. 15), 32 atoms in the conventional cell
Cell: a = 15.136 Å, b = 6.485 Å, c = 7.103 Å, β = 95.65 °
Li ×4 at 0.2500 0.2500 0.5000; neighbours 6 Cl at 2.48–2.60 Å
Yb ×8 at 0.1037 0.2282 0.0678; neighbours 8 Cl at 2.75–3.10 Å
Cl ×8 at 0.0910 0.6240 0.9280; neighbours 1 Li at 2.54 Å, 3 Yb at 2.75–3.10 Å
Cl ×4 at 0.0000 0.0669 0.7500; neighbours 4 Yb at 2.82–2.86 Å
Cl ×8 at 0.2202 0.0707 0.8143; neighbours 2 Li at 2.48–2.60 Å, 3 Yb at 2.83–3.05 Å
Volume 173.4 Å³ per formula unit, formation energy -20.33 eV per formula unit